Crystal structures (computed, from a machine-learned potential, ±3 kJ/mol per atom)

AlNS2Cl4
Space group Pnma (No. 62), 32 atoms in the conventional cell
Cell: a = 10.560 Å, b = 7.119 Å, c = 10.945 Å
Al ×4 at 0.1095 0.2500 0.2904; neighbours 4 Cl at 2.13–2.15 Å
S ×4 at 0.8813 0.7500 0.3449; neighbours 1 N at 1.49 Å
S ×4 at 0.8296 0.7500 0.0767; neighbours 1 N at 1.50 Å
N ×4 at 0.6463 0.2500 0.7113; neighbours 2 S at 1.49 Å
Cl ×8 at 0.8919 0.9921 0.8243; neighbours 1 Al at 2.13 Å
Cl ×4 at 0.5517 0.7500 0.9102; neighbours 1 Al at 2.15 Å
Cl ×4 at 0.7243 0.7500 0.5984; neighbours 1 Al at 2.14 Å
Volume 205.7 Å³ per formula unit, formation energy -650 kJ/mol

AlN2S2Cl4
Space group P2_1/c (No. 14), 36 atoms in the conventional cell
Cell: a = 6.837 Å, b = 15.971 Å, c = 7.741 Å, β = 105.66 °
Al ×4 at 0.0969 0.3472 0.1420; neighbours 4 Cl at 2.12–2.16 Å
S ×4 at 0.6566 0.3957 0.4256; neighbours 2 N at 1.55 Å
S ×4 at 0.5331 0.4451 0.7562; neighbours 2 N at 1.55 Å
N ×4 at 0.3802 0.9004 0.8851; neighbours 2 S at 1.55 Å
N ×4 at 0.4229 0.5306 0.7058; neighbours 2 S at 1.56 Å
Cl ×4 at 0.8793 0.9216 0.1196; neighbours 1 Al at 2.16 Å
Cl ×4 at 0.3250 0.2538 0.2143; neighbours 1 Al at 2.12 Å
Cl ×4 at 0.7947 0.1995 0.5580; neighbours 1 Al at 2.13 Å
Cl ×4 at 0.1587 0.4258 0.9397; neighbours 1 Al at 2.14 Å
Volume 203.5 Å³ per formula unit, formation energy -519 kJ/mol

AlNSCl3
Space group P2_1/c (No. 14), 24 atoms in the conventional cell
Cell: a = 7.276 Å, b = 9.550 Å, c = 9.241 Å, β = 117.28 °
Al ×4 at 0.7624 0.8678 0.1639; neighbours 1 N at 1.95 Å, 3 Cl at 2.09–2.13 Å
S ×4 at 0.1502 0.9648 0.1242; neighbours 2 N at 1.64 Å, 1 S at 2.43 Å
N ×4 at 0.8971 0.9557 0.0470; neighbours 2 S at 1.64 Å, 1 Al at 1.95 Å
Cl ×4 at 0.5911 0.4757 0.7110; neighbours 1 Al at 2.12 Å
Cl ×4 at 0.6074 0.6862 0.0432; neighbours 1 Al at 2.09 Å
Cl ×4 at 0.0476 0.8245 0.3723; neighbours 1 Al at 2.13 Å
Volume 142.7 Å³ per formula unit, formation energy -593 kJ/mol

Na3AlCl6
Space group Fm-3m (No. 225), 40 atoms in the conventional cell
Cell: a = 9.834 Å
Na ×8 at 0.7500 0.2500 0.7500; neighbours 12 Cl at 3.48 Å
Na ×4 at 0.0000 0.0000 0.0000; neighbours 6 Cl at 2.62 Å
Al ×4 at 0.0000 0.0000 0.5000; neighbours 6 Cl at 2.30 Å
Cl ×24 at 0.7336 0.5000 0.5000; neighbours 1 Al at 2.30 Å, 5 Na at 2.62–3.48 Å
Volume 237.8 Å³ per formula unit, formation energy -1834 kJ/mol

NaAlCl4
Space group P2_12_12_1 (No. 19), 24 atoms in the conventional cell
Cell: a = 6.115 Å, b = 9.686 Å, c = 10.096 Å
Na ×4 at 0.0581 0.5373 0.6290; neighbours 7 Cl at 2.76–3.23 Å
Al ×4 at 0.5377 0.2627 0.7125; neighbours 4 Cl at 2.13–2.15 Å
Cl ×4 at 0.1877 0.2573 0.7163; neighbours 1 Al at 2.14 Å, 2 Na at 2.96–3.04 Å
Cl ×4 at 0.6377 0.4373 0.5989; neighbours 1 Al at 2.13 Å, 1 Na at 2.76 Å
Cl ×4 at 0.8285 0.7294 0.4082; neighbours 1 Al at 2.14 Å, 2 Na at 2.82–3.23 Å
Cl ×4 at 0.1744 0.4203 0.3747; neighbours 1 Al at 2.15 Å, 2 Na at 2.89–3.00 Å
Volume 149.5 Å³ per formula unit, formation energy -1150 kJ/mol

NaNiAl3Cl12
Space group P2_1/c (No. 14), 68 atoms in the conventional cell
Cell: a = 13.312 Å, b = 11.885 Å, c = 11.867 Å, β = 104.43 °
Na ×4 at 0.2090 0.7948 0.4828; neighbours 6 Cl at 2.78–3.03 Å
Al ×4 at 0.7785 0.0126 0.8268; neighbours 4 Cl at 2.12–2.17 Å
Al ×4 at 0.5226 0.2470 0.3842; neighbours 4 Cl at 2.11–2.17 Å
Al ×4 at 0.8932 0.9235 0.3263; neighbours 4 Cl at 2.11–2.17 Å
Ni ×4 at 0.2866 0.2580 0.7384; neighbours 6 Cl at 2.40–2.44 Å
Cl ×4 at 0.8555 0.8832 0.7505; neighbours 1 Al at 2.17 Å, 1 Ni at 2.44 Å
Cl ×4 at 0.2226 0.3939 0.3352; neighbours 1 Al at 2.17 Å, 1 Ni at 2.41 Å
Cl ×4 at 0.5581 0.6578 0.7674; neighbours 1 Al at 2.17 Å, 1 Ni at 2.40 Å
Cl ×4 at 0.3875 0.1693 0.4230; neighbours 1 Al at 2.17 Å, 1 Ni at 2.43 Å
Cl ×4 at 0.9100 0.0955 0.3722; neighbours 1 Al at 2.11 Å, 1 Na at 2.92 Å
Cl ×4 at 0.6599 0.9070 0.8695; neighbours 1 Al at 2.17 Å, 1 Ni at 2.40 Å
Cl ×4 at 0.3939 0.8534 0.9830; neighbours 1 Al at 2.11 Å, 1 Na at 3.03 Å
Cl ×4 at 0.9668 0.1507 0.6916; neighbours 1 Al at 2.12 Å, 1 Na at 2.79 Å
Cl ×4 at 0.2964 0.8675 0.2977; neighbours 1 Al at 2.12 Å, 1 Na at 2.86 Å
Cl ×4 at 0.8196 0.6729 0.9386; neighbours 1 Al at 2.17 Å, 1 Ni at 2.44 Å
Cl ×4 at 0.3764 0.8785 0.6507; neighbours 1 Al at 2.12 Å, 1 Na at 2.78 Å
Cl ×4 at 0.1223 0.9112 0.0256; neighbours 1 Al at 2.12 Å, 1 Na at 2.81 Å
Volume 454.6 Å³ per formula unit, formation energy -2863 kJ/mol

* * *

Crystal structures (±0.7 kcal/mol per atom)

Na2Al2S3Cl8O6
Space group P2_1/c (No. 14), 84 atoms in the conventional cell
Cell: a = 6.287 Å, b = 9.889 Å, c = 31.186 Å, β = 97.47 °
Na ×4 at 0.8518 0.6661 0.0601; neighbours 2 O at 2.31–2.35 Å, 4 Cl at 2.78–2.95 Å
Na ×4 at 0.6688 0.0153 0.7966; neighbours 3 O at 2.34–2.38 Å, 3 Cl at 2.83–2.92 Å
Al ×4 at 0.8103 0.7864 0.6979; neighbours 4 Cl at 2.13–2.15 Å
Al ×4 at 0.6887 0.2276 0.5366; neighbours 4 Cl at 2.14 Å
S ×4 at 0.8251 0.0153 0.9178; neighbours 2 O at 1.43 Å
S ×4 at 0.2336 0.0429 0.6340; neighbours 2 O at 1.43 Å
S ×4 at 0.1835 0.8243 0.8126; neighbours 2 O at 1.43 Å
Cl ×4 at 0.6725 0.7214 0.6353; neighbours 1 Al at 2.13 Å, 1 Na at 2.95 Å
Cl ×4 at 0.7221 0.9922 0.7075; neighbours 1 Al at 2.14 Å, 1 Na at 2.85 Å
Cl ×4 at 0.8456 0.2223 0.2946; neighbours 1 Al at 2.15 Å, 1 Na at 2.83 Å
Cl ×4 at 0.7095 0.3782 0.5861; neighbours 1 Al at 2.14 Å
Cl ×4 at 0.0036 0.3223 0.0229; neighbours 1 Al at 2.14 Å, 1 Na at 2.85 Å
Cl ×4 at 0.5030 0.8101 0.0189; neighbours 1 Al at 2.14 Å, 1 Na at 2.78 Å
Cl ×4 at 0.3026 0.3343 0.2530; neighbours 1 Al at 2.13 Å, 1 Na at 2.92 Å
Cl ×4 at 0.5487 0.4527 0.0590; neighbours 1 Al at 2.14 Å, 1 Na at 2.84 Å
O ×4 at 0.1564 0.3220 0.1376; neighbours 1 S at 1.43 Å
O ×4 at 0.2495 0.5046 0.6274; neighbours 1 S at 1.43 Å, 1 Na at 2.36 Å
O ×4 at 0.9745 0.4297 0.6938; neighbours 1 S at 1.44 Å, 1 Na at 2.38 Å
O ×4 at 0.5987 0.1383 0.1902; neighbours 1 S at 1.43 Å, 1 Na at 2.34 Å
O ×4 at 0.0559 0.6343 0.5680; neighbours 1 S at 1.43 Å, 1 Na at 2.35 Å
O ×4 at 0.9040 0.0505 0.3917; neighbours 1 S at 1.44 Å, 1 Na at 2.31 Å
Volume 480.6 Å³ per formula unit, formation energy -798 kcal/mol

---

Na4Al3Si9ClO24
Space group P1 (No. 1), 41 atoms in the conventional cell
Cell: a = 7.549 Å, b = 9.207 Å, c = 9.227 Å, α = 80.53 °, β = 66.35 °, γ = 66.39 °
Na ×1 at 0.8694 0.3376 0.9207; neighbours 6 O at 2.37–2.97 Å, 1 Cl at 2.97 Å
Na ×1 at 0.7701 0.0905 0.3400; neighbours 6 O at 2.41–2.92 Å, 1 Cl at 2.90 Å
Na ×1 at 0.2435 0.9271 0.6843; neighbours 5 O at 2.35–3.01 Å, 1 Cl at 2.85 Å
Na ×1 at 0.1299 0.6613 0.0683; neighbours 7 O at 2.34–2.95 Å, 1 Cl at 2.87 Å
Al ×1 at 0.8654 0.4252 0.2483; neighbours 4 O at 1.73 Å
Al ×1 at 0.5543 0.5678 0.7422; neighbours 4 O at 1.72–1.75 Å
Al ×1 at 0.2814 0.2543 0.5765; neighbours 4 O at 1.73 Å
Si ×1 at 0.6618 0.7441 0.9327; neighbours 4 O at 1.59–1.63 Å
Si ×1 at 0.8809 0.2403 0.5728; neighbours 4 O at 1.60–1.64 Å
Si ×1 at 0.7208 0.7494 0.4172; neighbours 4 O at 1.59–1.65 Å
Si ×1 at 0.5876 0.0690 0.7490; neighbours 4 O at 1.60–1.62 Å
Si ×1 at 0.4181 0.9286 0.2540; neighbours 4 O at 1.59–1.63 Å
Si ×1 at 0.4484 0.4292 0.2512; neighbours 4 O at 1.59–1.64 Å
Si ×1 at 0.1230 0.5788 0.7510; neighbours 4 O at 1.59–1.64 Å
Si ×1 at 0.1222 0.7500 0.4259; neighbours 4 O at 1.60–1.62 Å
Si ×1 at 0.3302 0.2534 0.0704; neighbours 4 O at 1.59–1.63 Å
Cl ×1 at 0.0019 0.9973 0.0110; neighbours 4 Na at 2.85–2.97 Å
O ×1 at 0.9075 0.6498 0.9024; neighbours 2 Si at 1.63 Å, 2 Na at 2.73–2.97 Å
O ×1 at 0.8891 0.8176 0.4230; neighbours 2 Si at 1.62–1.65 Å, 1 Na at 2.41 Å
O ×1 at 0.6449 0.8905 0.8121; neighbours 2 Si at 1.60 Å
O ×1 at 0.8487 0.6081 0.2923; neighbours 1 Si at 1.60 Å, 1 Al at 1.74 Å, 1 Na at 2.45 Å
O ×1 at 0.5657 0.6310 0.9042; neighbours 1 Si at 1.59 Å, 1 Al at 1.73 Å, 2 Na at 2.79–2.93 Å
O ×1 at 0.7426 0.3814 0.6989; neighbours 1 Si at 1.60 Å, 1 Al at 1.72 Å, 1 Na at 2.50 Å
O ×1 at 0.8607 0.2910 0.4035; neighbours 1 Si at 1.61 Å, 1 Al at 1.73 Å, 1 Na at 2.43 Å
O ×1 at 0.8022 0.0915 0.6335; neighbours 2 Si at 1.62–1.64 Å, 1 Na at 2.82 Å
O ×1 at 0.5832 0.7040 0.5870; neighbours 1 Si at 1.59 Å, 1 Al at 1.75 Å, 1 Na at 2.48 Å
O ×1 at 0.5634 0.9031 0.3540; neighbours 2 Si at 1.63 Å, 2 Na at 2.71–3.01 Å
O ×1 at 0.6739 0.4389 0.1819; neighbours 1 Si at 1.59 Å, 1 Al at 1.74 Å, 1 Na at 2.37 Å
O ×1 at 0.5461 0.8052 0.1118; neighbours 2 Si at 1.59 Å
O ×1 at 0.4748 0.1902 0.8943; neighbours 2 Si at 1.60 Å
O ×1 at 0.3001 0.5780 0.8040; neighbours 1 Si at 1.59 Å, 1 Al at 1.74 Å, 1 Na at 2.34 Å
O ×1 at 0.4453 0.0966 0.6499; neighbours 1 Si at 1.60 Å, 1 Al at 1.73 Å, 2 Na at 2.49–2.92 Å
O ×1 at 0.4323 0.3060 0.3946; neighbours 1 Si at 1.59 Å, 1 Al at 1.73 Å, 1 Na at 2.44 Å
O ×1 at 0.2122 0.8904 0.3669; neighbours 2 Si at 1.61 Å
O ×1 at 0.1192 0.7023 0.6018; neighbours 2 Si at 1.60–1.64 Å, 1 Na at 2.90 Å
O ×1 at 0.2620 0.6031 0.3044; neighbours 2 Si at 1.61–1.64 Å, 1 Na at 2.64 Å
O ×1 at 0.4157 0.3741 0.1082; neighbours 2 Si at 1.62 Å, 1 Na at 2.74 Å
O ×1 at 0.1407 0.4121 0.7072; neighbours 1 Si at 1.59 Å, 1 Al at 1.73 Å, 1 Na at 2.45 Å
O ×1 at 0.3505 0.1077 0.1949; neighbours 2 Si at 1.59–1.62 Å
O ×1 at 0.1154 0.1733 0.5673; neighbours 1 Si at 1.61 Å, 1 Al at 1.73 Å, 1 Na at 2.35 Å
O ×1 at 0.0949 0.3499 0.0864; neighbours 1 Si at 1.59 Å, 1 Al at 1.74 Å, 2 Na at 2.75–2.95 Å
Volume 538.3 Å³ per formula unit, formation energy -2942 kcal/mol

---

Na4Al3Si3ClO12
Space group P-43n (No. 218), 46 atoms in the conventional cell
Cell: a = 8.836 Å
Na ×8 at 0.3232 0.3232 0.6768; neighbours 3 O at 2.32 Å, 1 Cl at 2.71 Å
Al ×6 at 0.5000 0.7500 0.0000; neighbours 4 O at 1.74 Å
Si ×6 at 0.5000 0.0000 0.2500; neighbours 4 O at 1.62 Å
Cl ×2 at 0.5000 0.5000 0.5000; neighbours 4 Na at 2.71 Å
O ×24 at 0.3614 0.0647 0.6489; neighbours 1 Si at 1.62 Å, 1 Al at 1.74 Å, 1 Na at 2.32 Å
Volume 344.9 Å³ per formula unit, formation energy -1625 kcal/mol

---

Rb2NaAlCl6
Space group Fm-3m (No. 225), 40 atoms in the conventional cell
Cell: a = 9.999 Å
Rb ×8 at 0.7500 0.7500 0.2500; neighbours 12 Cl at 3.54 Å
Na ×4 at 0.0000 0.0000 0.0000; neighbours 6 Cl at 2.69 Å
Al ×4 at 0.5000 0.0000 0.0000; neighbours 6 Cl at 2.31 Å
Cl ×24 at 0.7314 0.0000 0.0000; neighbours 1 Al at 2.31 Å, 1 Na at 2.69 Å, 4 Rb at 3.54 Å
Volume 250.0 Å³ per formula unit, formation energy -491 kcal/mol

---

NaAl6Sb7Te8Cl24
Space group P1 (No. 1), 46 atoms in the conventional cell
Cell: a = 11.621 Å, b = 12.036 Å, c = 12.219 Å, α = 111.69 °, β = 111.55 °, γ = 101.80 °
Na ×1 at 0.4770 0.0317 0.4679; neighbours 6 Cl at 2.73–2.99 Å
Al ×1 at 0.1218 0.8361 0.2634; neighbours 4 Cl at 2.11–2.15 Å
Al ×1 at 0.8779 0.1604 0.7376; neighbours 4 Cl at 2.12–2.16 Å
Al ×1 at 0.5814 0.7848 0.8830; neighbours 4 Cl at 2.12–2.15 Å
Al ×1 at 0.4168 0.2148 0.1160; neighbours 4 Cl at 2.12–2.15 Å
Al ×1 at 0.4719 0.3014 0.7271; neighbours 4 Cl at 2.11–2.17 Å
Al ×1 at 0.5297 0.6990 0.2773; neighbours 4 Cl at 2.11–2.17 Å
Sb ×1 at 0.1504 0.4655 0.2471; neighbours 3 Te at 2.85 Å
Sb ×1 at 0.8509 0.5362 0.7535; neighbours 3 Te at 2.85 Å
Sb ×1 at 0.1410 0.2275 0.4068; neighbours 3 Te at 2.84–2.90 Å
Sb ×1 at 0.8536 0.7740 0.5926; neighbours 3 Te at 2.84–2.92 Å
Sb ×1 at 0.9979 0.5004 0.4984; neighbours 6 Te at 3.00–3.02 Å
Sb ×1 at 0.7871 0.1975 0.1273; neighbours 3 Te at 2.85 Å
Sb ×1 at 0.2113 0.8019 0.8674; neighbours 3 Te at 2.85 Å
Te ×1 at 0.0342 0.1898 0.1345; neighbours 3 Sb at 2.86–2.90 Å
Te ×1 at 0.9667 0.8116 0.8660; neighbours 3 Sb at 2.85–2.92 Å
Te ×1 at 0.8971 0.4699 0.2196; neighbours 3 Sb at 2.85–3.01 Å
Te ×1 at 0.1025 0.5298 0.7770; neighbours 3 Sb at 2.85–3.01 Å
Te ×1 at 0.2629 0.5002 0.5141; neighbours 3 Sb at 2.84–3.02 Å
Te ×1 at 0.7354 0.5007 0.4866; neighbours 3 Sb at 2.84–3.00 Å
Te ×1 at 0.8828 0.2091 0.3841; neighbours 3 Sb at 2.85–3.02 Å
Te ×1 at 0.1111 0.7908 0.6110; neighbours 3 Sb at 2.85–3.01 Å
Cl ×1 at 0.4791 0.8927 0.8122; neighbours 1 Al at 2.13 Å
Cl ×1 at 0.5171 0.1057 0.1875; neighbours 1 Al at 2.14 Å
Cl ×1 at 0.2879 0.3205 0.7150; neighbours 1 Al at 2.15 Å
Cl ×1 at 0.7137 0.6772 0.2890; neighbours 1 Al at 2.17 Å
Cl ×1 at 0.2647 0.7940 0.3960; neighbours 1 Al at 2.15 Å, 1 Na at 2.95 Å
Cl ×1 at 0.7438 0.2139 0.6088; neighbours 1 Al at 2.16 Å, 1 Na at 2.81 Å
Cl ×1 at 0.7723 0.9128 0.0616; neighbours 1 Al at 2.15 Å
Cl ×1 at 0.2266 0.0882 0.9367; neighbours 1 Al at 2.15 Å
Cl ×1 at 0.4723 0.2970 0.5481; neighbours 1 Al at 2.17 Å, 1 Na at 2.99 Å
Cl ×1 at 0.5271 0.6996 0.4523; neighbours 1 Al at 2.15 Å
Cl ×1 at 0.6239 0.6664 0.7343; neighbours 1 Al at 2.15 Å
Cl ×1 at 0.3752 0.3325 0.2657; neighbours 1 Al at 2.15 Å
Cl ×1 at 0.4589 0.1136 0.7030; neighbours 1 Al at 2.13 Å, 1 Na at 2.78 Å
Cl ×1 at 0.5508 0.8867 0.2953; neighbours 1 Al at 2.14 Å, 1 Na at 2.73 Å
Cl ×1 at 0.4546 0.6694 0.9215; neighbours 1 Al at 2.12 Å
Cl ×1 at 0.5457 0.3292 0.0786; neighbours 1 Al at 2.12 Å
Cl ×1 at 0.9986 0.6584 0.0780; neighbours 1 Al at 2.13 Å
Cl ×1 at 0.0089 0.3392 0.9214; neighbours 1 Al at 2.14 Å
Cl ×1 at 0.2339 0.9763 0.2326; neighbours 1 Al at 2.15 Å, 1 Na at 2.92 Å
Cl ×1 at 0.7697 0.0258 0.7745; neighbours 1 Al at 2.13 Å
Cl ×1 at 0.6491 0.4531 0.8994; neighbours 1 Al at 2.11 Å
Cl ×1 at 0.3527 0.5496 0.1023; neighbours 1 Al at 2.11 Å
Cl ×1 at 0.0134 0.9156 0.3544; neighbours 1 Al at 2.11 Å
Cl ×1 at 0.9804 0.0775 0.6395; neighbours 1 Al at 2.12 Å
Volume 1357.9 Å³ per formula unit, formation energy -1313 kcal/mol

---

AlNbCl8
Space group Cmcm (No. 63), 40 atoms in the conventional cell
Cell: a = 7.744 Å, b = 17.003 Å, c = 8.002 Å
Nb ×4 at 0.0000 0.6077 0.7500; neighbours 6 Cl at 2.23–2.64 Å
Al ×4 at 0.5000 0.6852 0.2500; neighbours 4 Cl at 2.09–2.20 Å
Cl ×8 at 0.5000 0.6188 0.0303; neighbours 1 Al at 2.09 Å
Cl ×8 at 0.7127 0.7709 0.2500; neighbours 1 Al at 2.20 Å, 1 Nb at 2.64 Å
Cl ×8 at 0.7228 0.9750 0.2500; neighbours 1 Nb at 2.23 Å
Cl ×8 at 0.5000 0.8692 0.9675; neighbours 1 Nb at 2.29 Å
Volume 263.4 Å³ per formula unit, formation energy -361 kcal/mol